## Crystal structures (computed, machine-learned potential, ±1.2 kcal/mol per atom)

CsScW2O8
Space group P-3m1 (No. 164), 12 atoms in the conventional cell
Cell: a = 5.833 Å, c = 7.926 Å
Cs ×1 at 0.0000 0.0000 0.0000; neighbours 12 O at 3.19–3.39 Å
Sc ×1 at 0.0000 0.0000 0.5000; neighbours 6 O at 2.08 Å
W ×2 at 0.3333 0.6667 0.2730; neighbours 4 O at 1.74–1.79 Å
O ×6 at 0.1654 0.8346 0.3434; neighbours 1 W at 1.79 Å, 1 Sc at 2.08 Å, 1 Cs at 3.19 Å
O ×2 at 0.3333 0.6667 0.0537; neighbours 1 W at 1.74 Å, 3 Cs at 3.39 Å
Volume 233.6 Å³ per formula unit, formation energy -735 kcal/mol
Same arrangement of atoms: CsFeMo2O8, RbAlMo2O8, CsAlMo2O8, CsCrMo2O8

---

Li3Sb3P8O29
Space group Cc (No. 9), 172 atoms in the conventional cell
Cell: a = 16.743 Å, b = 9.519 Å, c = 14.597 Å, β = 100.11 °
Li ×4 at 0.4697 0.5762 0.5406; neighbours 4 O at 1.90–2.02 Å
Li ×4 at 0.3415 0.6645 0.0098; neighbours 4 O at 1.91–2.23 Å
Li ×4 at 0.1236 0.0511 0.5136; neighbours 3 O at 1.88–2.01 Å
Sb ×4 at 0.0022 0.5103 0.7552; neighbours 6 O at 1.94–1.96 Å
Sb ×4 at 0.2847 0.6491 0.2630; neighbours 6 O at 1.91–1.96 Å
Sb ×4 at 0.2190 0.8527 0.7255; neighbours 6 O at 1.92–1.95 Å
P ×4 at 0.4771 0.6833 0.3485; neighbours 4 O at 1.47–1.59 Å
P ×4 at 0.3987 0.7620 0.8283; neighbours 4 O at 1.45–1.60 Å
P ×4 at 0.3246 0.9206 0.1364; neighbours 4 O at 1.46–1.56 Å
P ×4 at 0.3340 0.3798 0.1485; neighbours 4 O at 1.46–1.60 Å
P ×4 at 0.1760 0.8635 0.3551; neighbours 4 O at 1.46–1.60 Å
P ×4 at 0.0988 0.2558 0.6834; neighbours 4 O at 1.47–1.59 Å
P ×4 at 0.1888 0.5930 0.8610; neighbours 4 O at 1.46–1.57 Å
P ×4 at 0.0259 0.1820 0.1628; neighbours 4 O at 1.46–1.60 Å
O ×4 at 0.0143 0.1252 0.2627; neighbours 2 P at 1.59 Å
O ×4 at 0.4646 0.6187 0.0906; neighbours 1 P at 1.46 Å, 2 Li at 2.00–2.23 Å
O ×4 at 0.4717 0.8639 0.8350; neighbours 1 P at 1.55 Å, 1 Sb at 1.94 Å
O ×4 at 0.3988 0.6730 0.7355; neighbours 2 P at 1.60 Å
O ×4 at 0.3673 0.6412 0.5632; neighbours 1 P at 1.46 Å, 1 Li at 1.90 Å
O ×4 at 0.3905 0.6256 0.3407; neighbours 1 P at 1.54 Å, 1 Sb at 1.94 Å
O ×4 at 0.4728 0.8448 0.3383; neighbours 1 P at 1.55 Å, 1 Sb at 1.96 Å
O ×4 at 0.3983 0.9831 0.6725; neighbours 1 P at 1.55 Å, 1 Sb at 1.95 Å
O ×4 at 0.3286 0.8171 0.2194; neighbours 1 P at 1.55 Å, 1 Sb at 1.91 Å
O ×4 at 0.3223 0.8562 0.8081; neighbours 1 P at 1.55 Å, 1 Sb at 1.93 Å
O ×4 at 0.3231 0.8525 0.0463; neighbours 1 P at 1.46 Å, 1 Li at 1.91 Å
O ×4 at 0.2450 0.7526 0.3618; neighbours 1 P at 1.56 Å, 1 Sb at 1.96 Å
O ×4 at 0.2485 0.9837 0.6342; neighbours 1 P at 1.56 Å, 1 Sb at 1.95 Å
O ×4 at 0.4026 0.3289 0.4090; neighbours 1 P at 1.45 Å, 1 Li at 1.93 Å
O ×4 at 0.3204 0.4612 0.6644; neighbours 1 P at 1.55 Å, 1 Sb at 1.96 Å
O ×4 at 0.1968 0.0149 0.7958; neighbours 1 P at 1.52 Å, 1 Sb at 1.92 Å
O ×4 at 0.0758 0.8591 0.1167; neighbours 1 P at 1.47 Å, 2 Li at 2.01 Å
O ×4 at 0.1009 0.7922 0.2880; neighbours 2 P at 1.59–1.60 Å
O ×4 at 0.2535 0.3022 0.1537; neighbours 1 P at 1.55 Å, 1 Sb at 1.95 Å
O ×4 at 0.2525 0.5268 0.8079; neighbours 1 P at 1.56 Å, 1 Sb at 1.91 Å
O ×4 at 0.1829 0.3175 0.6777; neighbours 1 P at 1.54 Å, 1 Sb at 1.95 Å
O ×4 at 0.1543 0.1002 0.9445; neighbours 1 P at 1.46 Å, 1 Li at 1.88 Å
O ×4 at 0.1121 0.1393 0.1492; neighbours 1 P at 1.54 Å, 1 Sb at 1.94 Å
O ×4 at 0.1696 0.2630 0.3100; neighbours 1 P at 1.57 Å, 1 Sb at 1.94 Å
O ×4 at 0.2194 0.6058 0.9609; neighbours 1 P at 1.46 Å, 1 Li at 2.12 Å
O ×4 at 0.1097 0.5050 0.8334; neighbours 1 P at 1.56 Å, 1 Sb at 1.95 Å
O ×4 at 0.0370 0.3760 0.6703; neighbours 1 P at 1.53 Å, 1 Sb at 1.94 Å
O ×4 at 0.0264 0.1327 0.4354; neighbours 1 P at 1.47 Å, 2 Li at 1.97–2.02 Å
O ×4 at 0.0257 0.3433 0.1698; neighbours 1 P at 1.54 Å, 1 Sb at 1.96 Å
Volume 572.6 Å³ per formula unit, formation energy -2235 kcal/mol

---

LiSmIn2
Space group Fm-3m (No. 225), 16 atoms in the conventional cell
Cell: a = 7.233 Å
Li ×4 at 0.0000 0.0000 0.5000; neighbours 8 In at 3.13 Å, 6 Sm at 3.62 Å
Sm ×4 at 0.5000 0.0000 0.5000; neighbours 8 In at 3.13 Å, 6 Li at 3.62 Å
In ×8 at 0.7500 0.2500 0.2500; neighbours 4 Li at 3.13 Å, 4 Sm at 3.13 Å
Volume 94.6 Å³ per formula unit, formation energy -41 kcal/mol
Same arrangement of atoms: HoLuTl2, NaEuHg2, MgLuHg2, Mg2LaHo

---

Hf2RuOs
Space group Fm-3m (No. 225), 16 atoms in the conventional cell
Cell: a = 6.453 Å
Hf ×8 at 0.7500 0.2500 0.7500; neighbours 4 Ru at 2.79 Å, 4 Os at 2.79 Å, 6 Hf at 3.23 Å
Os ×4 at 0.0000 0.5000 0.0000; neighbours 8 Hf at 2.79 Å, 6 Ru at 3.23 Å
Ru ×4 at 0.0000 0.5000 0.5000; neighbours 8 Hf at 2.79 Å, 6 Os at 3.23 Å
Volume 67.2 Å³ per formula unit, formation energy -73 kcal/mol
Same arrangement of atoms: LiFeRh2, TaNbRe2, LiRh2P, MgPd2Au

---

YbBO3
Space group R-3c (No. 167), 30 atoms in the conventional cell
Cell: a = 4.910 Å, c = 16.260 Å
Yb ×6 at 0.6667 0.3333 0.3333; neighbours 6 O at 2.24 Å
B ×6 at 0.6667 0.3333 0.5833; neighbours 3 O at 1.38 Å
O ×18 at 0.6667 0.6139 0.5833; neighbours 1 B at 1.38 Å, 2 Yb at 2.24 Å
Volume 56.6 Å³ per formula unit, formation energy -383 kcal/mol
Same arrangement of atoms: ZnCO3, LiNO3, FeCO3, GaBO3

---

V3O4F2
Space group P1 (No. 1), 18 atoms in the conventional cell
Cell: a = 4.585 Å, b = 5.490 Å, c = 7.516 Å, α = 85.76 °, β = 87.66 °, γ = 87.03 °
V ×1 at 0.4982 0.8272 0.6651; neighbours 4 O at 1.93–1.98 Å, 2 F at 2.02 Å
V ×1 at 0.5323 0.5257 0.0091; neighbours 5 O at 1.79–1.95 Å, 1 F at 2.27 Å
V ×1 at 0.5140 0.1792 0.3388; neighbours 5 O at 1.92–2.05 Å, 1 F at 2.10 Å
V ×1 at 0.9920 0.3267 0.6588; neighbours 3 O at 1.90–1.93 Å, 3 F at 2.01–2.05 Å
V ×1 at 0.9753 0.6482 0.3294; neighbours 4 O at 1.81–1.92 Å, 2 F at 2.05–2.14 Å
V ×1 at 0.9959 0.9968 0.0041; neighbours 3 O at 1.91–1.97 Å, 3 F at 2.00–2.02 Å
O ×1 at 0.8047 0.3695 0.4326; neighbours 3 V at 1.86–1.93 Å
O ×1 at 0.7966 0.7037 0.1022; neighbours 3 V at 1.79–1.97 Å
O ×1 at 0.6880 0.2075 0.0962; neighbours 3 V at 1.92–1.96 Å
O ×1 at 0.6967 0.5294 0.7715; neighbours 3 V at 1.91–1.96 Å
O ×1 at 0.7173 0.8601 0.4321; neighbours 3 V at 1.81–2.03 Å
O ×1 at 0.3057 0.1264 0.5688; neighbours 3 V at 1.90–1.95 Å
O ×1 at 0.2930 0.4839 0.2285; neighbours 3 V at 1.84–2.05 Å
O ×1 at 0.2996 0.7962 0.8988; neighbours 3 V at 1.91–1.95 Å
F ×1 at 0.8024 0.0270 0.7678; neighbours 3 V at 2.01–2.03 Å
F ×1 at 0.1971 0.9697 0.2364; neighbours 3 V at 2.00–2.14 Å
F ×1 at 0.1932 0.2972 0.8988; neighbours 3 V at 2.02–2.27 Å
F ×1 at 0.1983 0.6256 0.5611; neighbours 3 V at 2.01–2.05 Å
Volume 94.1 Å³ per formula unit, formation energy -560 kcal/mol